Relaxed crystal structures (computed, ±5 kJ/mol per atom)

ZnCoH22C5N10Cl4O6
Space group P-1 (No. 2), 98 atoms in the conventional cell
Cell: a = 7.460 Å, b = 12.117 Å, c = 13.501 Å, α = 110.58 °, β = 102.41 °, γ = 102.27 °
Zn ×2 at 0.9693 0.7270 0.3006
Co ×2 at 0.4676 0.7767 0.7524
H ×2 at 0.4268 0.6222 0.0563
H ×2 at 0.2472 0.5423 0.9272
H ×2 at 0.6727 0.8480 0.9849
H ×2 at 0.6693 0.7937 0.0888
H ×2 at 0.0383 0.6928 0.7637
H ×2 at 0.9696 0.5441 0.7580
H ×2 at 0.6721 0.4621 0.7693
H ×2 at 0.5036 0.5412 0.7663
H ×2 at 0.6292 0.0141 0.7391
H ×2 at 0.7457 0.1706 0.8285
H ×2 at 0.7759 0.1246 0.0718
H ×2 at 0.8427 0.2288 0.0170
H ×2 at 0.3971 0.8544 0.4473
H ×2 at 0.5447 0.7778 0.3875
H ×2 at 0.7374 0.7286 0.6246
H ×2 at 0.7436 0.7021 0.4897
H ×2 at 0.2918 0.9075 0.6237
H ×2 at 0.1274 0.9918 0.6273
H ×2 at 0.9576 0.9080 0.8175
H ×2 at 0.9528 0.9994 0.7460
H ×2 at 0.2237 0.6255 0.5514
H ×2 at 0.2237 0.5432 0.6165
C ×2 at 0.4550 0.6909 0.9400
C ×2 at 0.7624 0.6302 0.7634
C ×2 at 0.7047 0.0500 0.9031
C ×2 at 0.5610 0.7964 0.5461
C ×2 at 0.1532 0.9103 0.7361
N ×2 at 0.3657 0.6149 0.9791
N ×2 at 0.6203 0.7806 0.0085
N ×2 at 0.9413 0.6244 0.7690
N ×2 at 0.6312 0.5320 0.7578
N ×2 at 0.6888 0.0820 0.8172
N ×2 at 0.8016 0.1395 0.0062
N ×2 at 0.4877 0.8037 0.4502
N ×2 at 0.6948 0.7399 0.5536
N ×2 at 0.1991 0.9438 0.6590
N ×2 at 0.0307 0.9592 0.7851
Cl ×2 at 0.1466 0.9289 0.3989
Cl ×2 at 0.9882 0.6299 0.4187
Cl ×2 at 0.6556 0.7150 0.2367
Cl ×2 at 0.0741 0.6288 0.1595
O ×2 at 0.3817 0.6762 0.8411
O ×2 at 0.7224 0.7263 0.7625
O ×2 at 0.6375 0.9393 0.8896
O ×2 at 0.5028 0.8428 0.6287
O ×2 at 0.2245 0.8376 0.7676
O ×2 at 0.3040 0.6140 0.6114
Volume 529.5 Å³ per formula unit, formation energy -3164 kJ/mol

---

SnC2Cl2
Space group Imma (No. 74), 20 atoms in the conventional cell
Cell: a = 8.509 Å, b = 9.835 Å, c = 6.090 Å
Sn ×4 at 0.0000 0.7500 0.0123
C ×8 at 0.8029 0.7500 0.8175
Cl ×8 at 0.0000 0.5723 0.2586
Volume 127.4 Å³ per formula unit, formation energy 20 kJ/mol

---

YbHfRh2
Space group Fm-3m (No. 225), 16 atoms in the conventional cell
Cell: a = 6.563 Å
Yb ×4 at 0.0000 0.0000 0.5000
Hf ×4 at 0.0000 0.0000 0.0000
Rh ×8 at 0.2500 0.2500 0.7500
Volume 70.7 Å³ per formula unit, formation energy -283 kJ/mol

---

SmErIr2
Space group Fm-3m (No. 225), 16 atoms in the conventional cell
Cell: a = 6.815 Å
Sm ×4 at 0.5000 0.5000 0.5000
Er ×4 at 0.0000 0.0000 0.0000
Ir ×8 at 0.2500 0.7500 0.7500
Volume 79.1 Å³ per formula unit, formation energy -284 kJ/mol

---

TbCu2Al
Space group Fm-3m (No. 225), 16 atoms in the conventional cell
Cell: a = 6.439 Å
Tb ×4 at 0.0000 0.0000 0.0000
Al ×4 at 0.5000 0.5000 0.5000
Cu ×8 at 0.7500 0.7500 0.7500
Volume 66.7 Å³ per formula unit, formation energy -139 kJ/mol

---

KHg3
Space group I4/mmm (No. 139), 8 atoms in the conventional cell
Cell: a = 4.978 Å, c = 8.872 Å
K ×2 at 0.5000 0.5000 0.5000
Hg ×4 at 0.5000 0.0000 0.7500
Hg ×2 at 0.5000 0.5000 0.0000
Volume 109.9 Å³ per formula unit, formation energy -66 kJ/mol

---

FeH4N2F5
Space group Pnma (No. 62), 48 atoms in the conventional cell
Cell: a = 6.313 Å, b = 7.485 Å, c = 11.138 Å
Fe ×4 at 0.0000 0.5000 0.0000
H ×4 at 0.5086 0.7500 0.7755
H ×4 at 0.3442 0.7500 0.8925
H ×8 at 0.0719 0.6381 0.5998
N ×4 at 0.9989 0.7500 0.6330
N ×4 at 0.0718 0.7500 0.2988
F ×8 at 0.4254 0.0613 0.3534
F ×8 at 0.2622 0.5424 0.0483
F ×4 at 0.4196 0.7500 0.4704
Volume 131.6 Å³ per formula unit, formation energy -1064 kJ/mol

---

BaCo2As2
Space group I4/mmm (No. 139), 10 atoms in the conventional cell
Cell: a = 3.902 Å, c = 12.752 Å
Ba ×2 at 0.5000 0.5000 0.5000
Co ×4 at 0.0000 0.5000 0.2500
As ×4 at 0.5000 0.5000 0.1487
Volume 97.1 Å³ per formula unit, formation energy -349 kJ/mol